Crystal structures of Rb3HoCl6 (computed, from a machine-learned potential, ±7 meV/atom)

1) Fm-3m, 355.1 Å³ per formula unit, energy above the lowest 88 meV/atom; a = 11.241 Å
   Rb: 6 to 12 Cl at 3.02–3.98 Å
   Ho: 6 Cl at 2.60 Å
   Cl: 1 Ho at 2.60 Å, 5 Rb at 3.02–3.98 Å

2) C2/c, 310.0 Å³ per formula unit, energy above the lowest 0 meV/atom; a = 25.437 Å, b = 7.836 Å, c = 12.613 Å, β = 99.4 °
   Rb: 8 to 10 Cl at 3.15–4.18 Å
   Ho: 6 Cl at 2.59–2.64 Å
   Cl: 1 Ho at 2.59–2.64 Å, 4 to 5 Rb at 3.15–4.18 Å